Crystal structures (calculated, from a machine-learned potential, ±1.2 kcal/mol per atom)

### MgErSe3
Space group R-3 (No. 148), 30 atoms in the conventional cell
Cell: a = 6.995 Å, c = 17.918 Å
Er ×6 at 0.3333 0.6667 0.0128; neighbours 6 Se at 2.77–2.82 Å
Mg ×6 at 0.0000 0.0000 0.1517; neighbours 6 Se at 2.63–2.80 Å
Se ×18 at 0.3194 0.0094 0.2478; neighbours 2 Mg at 2.63–2.80 Å, 2 Er at 2.77–2.82 Å
Volume 126.5 Å³ per formula unit, formation energy −166 kcal/mol

### MgErSe3
Space group P-1 (No. 2), 10 atoms in the conventional cell
Cell: a = 5.846 Å, b = 7.044 Å, c = 7.126 Å, α = 111.96 °, β = 96.92 °, γ = 113.68 °
Er ×2 at 0.9374 0.1509 0.8042; neighbours 7 Se at 2.82–3.34 Å
Mg ×2 at 0.3287 0.6679 0.5000; neighbours 6 Se at 2.66–2.71 Å
Se ×2 at 0.3108 0.2952 0.1955; neighbours 2 Mg at 2.66–2.69 Å, 2 Er at 2.86–2.88 Å
Se ×2 at 0.8539 0.4006 0.1909; neighbours 2 Mg at 2.68–2.71 Å, 2 Er at 2.88 Å
Se ×2 at 0.3318 0.0776 0.6488; neighbours 2 Mg at 2.67–2.71 Å, 3 Er at 2.82–3.34 Å
Volume 118.1 Å³ per formula unit, formation energy −171 kcal/mol

### MgEr2Se4
Space group Pnma (No. 62), 28 atoms in the conventional cell
Cell: a = 13.900 Å, b = 8.113 Å, c = 6.725 Å
Er ×4 at 0.0000 0.0000 0.0000; neighbours 6 Se at 2.79–2.85 Å
Er ×4 at 0.2321 0.7500 0.4934; neighbours 6 Se at 2.80–2.89 Å
Mg ×4 at 0.0961 0.2500 0.4148; neighbours 4 Se at 2.50–2.58 Å
Se ×8 at 0.1715 0.0046 0.2315; neighbours 1 Mg at 2.57 Å, 3 Er at 2.84–2.89 Å
Se ×4 at 0.0723 0.7500 0.7471; neighbours 1 Mg at 2.58 Å, 3 Er at 2.80–2.83 Å
Se ×4 at 0.0900 0.2500 0.7856; neighbours 1 Mg at 2.50 Å, 3 Er at 2.79–2.84 Å
Volume 189.6 Å³ per formula unit, formation energy −318 kcal/mol

### MgEr2Se4
Space group I-42d (No. 122), 28 atoms in the conventional cell
Cell: a = 9.388 Å, c = 8.351 Å
Er ×8 at 0.2500 0.2262 0.3750; neighbours 6 Se at 2.78–2.86 Å
Mg ×4 at 0.5000 0.5000 0.5000; neighbours 4 Se at 2.62 Å
Se ×16 at 0.2427 0.0499 0.6430; neighbours 1 Mg at 2.62 Å, 3 Er at 2.78–2.86 Å
Volume 184.0 Å³ per formula unit, formation energy −314 kcal/mol

### MgEr2Si2
Space group P4/mbm (No. 127), 10 atoms in the conventional cell
Cell: a = 7.073 Å, c = 4.134 Å
Er ×4 at 0.6777 0.1777 0.5000; neighbours 6 Si at 2.90–2.97 Å, 4 Mg at 3.32 Å, 7 Er at 3.56–4.13 Å
Mg ×2 at 0.0000 0.0000 0.0000; neighbours 4 Si at 2.82 Å, 8 Er at 3.32 Å
Si ×4 at 0.1191 0.6191 0.0000; neighbours 1 Si at 2.38 Å, 2 Mg at 2.82 Å, 6 Er at 2.90–2.97 Å
Volume 103.4 Å³ per formula unit, formation energy −89 kcal/mol

### Mg2SmEr
Space group Fm-3m (No. 225), 16 atoms in the conventional cell
Cell: a = 7.563 Å
Sm ×4 at 0.5000 0.5000 0.5000; neighbours 8 Mg at 3.27 Å, 6 Er at 3.78 Å
Er ×4 at 0.0000 0.0000 0.0000; neighbours 8 Mg at 3.27 Å, 6 Sm at 3.78 Å
Mg ×8 at 0.7500 0.2500 0.2500; neighbours 4 Er at 3.27 Å, 4 Sm at 3.27 Å
Volume 108.1 Å³ per formula unit, formation energy −10 kcal/mol

### MgErSn
Space group I4/mmm (No. 139), 12 atoms in the conventional cell
Cell: a = 4.333 Å, c = 15.667 Å
Er ×4 at 0.0000 0.0000 0.6660; neighbours 5 Sn at 3.09 Å, 4 Mg at 3.38 Å, 8 Er at 4.04–4.33 Å
Mg ×4 at 0.5000 0.0000 0.0000; neighbours 4 Sn at 3.05 Å, 4 Mg at 3.06 Å, 4 Er at 3.38 Å
Sn ×4 at 0.5000 0.5000 0.6368; neighbours 4 Mg at 3.05 Å, 5 Er at 3.09 Å
Volume 73.5 Å³ per formula unit, formation energy −46 kcal/mol

### MgEr2Tl
Space group Fm-3m (No. 225), 16 atoms in the conventional cell
Cell: a = 7.423 Å
Er ×8 at 0.2500 0.2500 0.2500; neighbours 4 Tl at 3.21 Å, 4 Mg at 3.21 Å, 6 Er at 3.71 Å
Mg ×4 at 0.5000 0.5000 0.5000; neighbours 8 Er at 3.21 Å
Tl ×4 at 0.5000 0.0000 0.5000; neighbours 8 Er at 3.21 Å
Volume 102.2 Å³ per formula unit, formation energy −28 kcal/mol